Crystal structures (computed, from a machine-learned potential, ±0.05 eV per atom)

### HoIr3B2
Space group P6/mmm (No. 191), 6 atoms in the conventional cell
Cell: a = 5.422 Å, c = 3.102 Å
Ho ×1; neighbours 2 Ho at 3.10 Å, 12 Ir at 3.12 Å, 6 B at 3.13 Å
B ×2; neighbours 6 Ir at 2.20 Å, 3 Ho at 3.13 Å
Ir ×3; neighbours 4 B at 2.20 Å, 6 Ir at 2.71–3.10 Å, 4 Ho at 3.12 Å
Volume 79.0 Å³ per formula unit, formation energy -3.97 eV per formula unit
Same arrangement of atoms: TmIr3B2, SmIr3B2, DyIr3B2, DyRh3B2

### Na2Al3Si3NO13
Space group Pna2_1 (No. 33), 88 atoms in the conventional cell
Cell: a = 15.964 Å, b = 15.167 Å, c = 5.191 Å
Na ×4; neighbours 6 O at 2.32–2.71 Å
Na ×4; neighbours 7 O at 2.35–2.84 Å
Al ×4; neighbours 4 O at 1.72–1.79 Å
Al ×4; neighbours 4 O at 1.71–1.76 Å
Al ×4; neighbours 4 O at 1.72–1.75 Å
Si ×4; neighbours 4 O at 1.59–1.66 Å
Si ×4; neighbours 4 O at 1.59–1.63 Å
Si ×4; neighbours 4 O at 1.61 Å
N ×4; neighbours 1 O at 1.09 Å
O ×4; neighbours 1 Si at 1.61 Å, 1 Al at 1.75 Å, 2 Na at 2.37–2.84 Å
O ×4; neighbours 1 Si at 1.62 Å, 1 Al at 1.75 Å, 2 Na at 2.38–2.71 Å
O ×4; neighbours 1 Si at 1.62 Å, 1 Al at 1.76 Å, 2 Na at 2.34–2.57 Å
O ×4; neighbours 1 Si at 1.63 Å, 1 Al at 1.74 Å, 2 Na at 2.39–2.71 Å
O ×4; neighbours 1 Si at 1.59 Å, 1 Al at 1.72 Å
O ×4; neighbours 1 Si at 1.59 Å, 1 Al at 1.71 Å
O ×4; neighbours 1 Si at 1.62 Å, 1 Al at 1.72 Å, 1 Na at 2.32 Å
O ×4; neighbours 1 Si at 1.66 Å, 1 Al at 1.79 Å
O ×4; neighbours 1 Si at 1.63 Å, 1 Al at 1.74 Å, 1 Na at 2.34 Å
O ×4; neighbours 1 Si at 1.63 Å, 1 Al at 1.74 Å, 1 Na at 2.35 Å
O ×4; neighbours 1 Si at 1.62 Å, 1 Al at 1.75 Å, 1 Na at 2.79 Å
O ×4; neighbours 1 Si at 1.61 Å, 1 Al at 1.73 Å, 1 Na at 2.41 Å
O ×4; neighbours 1 N at 1.09 Å
Volume 314.2 Å³ per formula unit, formation energy -61.19 eV per formula unit

### Rb2TlAgF6
Space group Fm-3m (No. 225), 40 atoms in the conventional cell
Cell: a = 8.991 Å
Rb ×8; neighbours 12 F at 3.18 Å
Tl ×4; neighbours 6 F at 2.13 Å
Ag ×4; neighbours 6 F at 2.37 Å
F ×24; neighbours 1 Tl at 2.13 Å, 1 Ag at 2.37 Å, 4 Rb at 3.18 Å
Volume 181.7 Å³ per formula unit, formation energy -22.26 eV per formula unit
Same arrangement of atoms: Eu2YNbO6, Cs2AgPrI6, K2HgInBr6, Ca2AlVO6

### Sr4CeMn5O15
Space group C2/m (No. 12), 50 atoms in the conventional cell
Cell: a = 16.137 Å, b = 5.386 Å, c = 6.586 Å, β = 105.74 °
Sr ×4; neighbours 12 O at 2.67–2.77 Å
Sr ×4; neighbours 12 O at 2.64–2.82 Å
Ce ×2; neighbours 12 O at 2.57–2.69 Å
Mn ×2; neighbours 6 O at 1.89–1.91 Å
Mn ×4; neighbours 6 O at 1.89–1.92 Å
Mn ×4; neighbours 6 O at 1.89–1.91 Å
O ×8; neighbours 2 Mn at 1.91 Å, 1 Ce at 2.60 Å, 3 Sr at 2.69–2.77 Å
O ×8; neighbours 2 Mn at 1.90–1.92 Å, 1 Ce at 2.57 Å, 3 Sr at 2.67–2.82 Å
O ×4; neighbours 2 Mn at 1.89 Å, 4 Sr at 2.68 Å
O ×2; neighbours 2 Mn at 1.90 Å, 2 Ce at 2.69 Å, 2 Sr at 2.71 Å
O ×4; neighbours 2 Mn at 1.89–1.91 Å, 4 Sr at 2.64–2.73 Å
O ×4; neighbours 2 Mn at 1.89–1.91 Å, 1 Ce at 2.65 Å, 3 Sr at 2.69–2.73 Å
Volume 275.5 Å³ per formula unit, formation energy -66.35 eV per formula unit